Crystal structure (calculated, ±3 kJ/mol per atom)

### La3TaCl3O6
Space group P2_1/m (No. 11), 26 atoms in the conventional cell
Cell: a = 9.497 Å, b = 5.395 Å, c = 9.522 Å, β = 119.90 °
La ×2 at 0.5955 0.7500 0.4102
La ×2 at 0.1047 0.7500 0.2058
La ×2 at 0.3265 0.7500 0.9025
Ta ×2 at 0.3446 0.2500 0.1781
Cl ×2 at 0.9559 0.7500 0.6959
Cl ×2 at 0.8121 0.7500 0.2602
Cl ×2 at 0.2421 0.7500 0.5541
O ×4 at 0.6370 0.9894 0.6581
O ×4 at 0.8466 0.9534 0.9760
O ×4 at 0.5226 0.9891 0.8616
Volume 211.5 Å³ per formula unit, formation energy -4067 kJ/mol


Crystal structures (±0.07 eV per atom)

### BiU2N2
Space group I4/mmm (No. 139), 10 atoms in the conventional cell
Cell: a = 4.696 Å, c = 9.730 Å
U ×4 at 0.0000 0.5000 0.2500
Bi ×2 at 0.0000 0.0000 0.0000
N ×4 at 0.5000 0.5000 0.2303
Volume 107.3 Å³ per formula unit, formation energy -3.37 eV per formula unit

### KMn2Mo2O10
Space group P-1 (No. 2), 15 atoms in the conventional cell
Cell: a = 5.746 Å, b = 5.809 Å, c = 8.178 Å, α = 108.99 °, β = 91.91 °, γ = 118.14 °
K ×1 at 0.5000 0.0000 0.5000
Mn ×1 at 0.5000 0.0000 0.0000
Mn ×1 at 0.0000 0.5000 0.0000
Mo ×2 at 0.9241 0.8033 0.7411
O ×2 at 0.3194 0.6246 0.9205
O ×2 at 0.7973 0.7077 0.5223
O ×2 at 0.7203 0.0244 0.2218
O ×2 at 0.8127 0.4921 0.7867
O ×2 at 0.8204 0.0412 0.8806
Volume 221.8 Å³ per formula unit, formation energy -28.45 eV per formula unit

### Na2PdO3
Space group C2 (No. 5), 192 atoms in the conventional cell
Cell: a = 5.345 Å, b = 9.259 Å, c = 42.274 Å, β = 92.21 °
Na ×4 at 0.6895 0.3562 0.5625
Na ×4 at 0.0641 0.1868 0.1874
Na ×2 at 0.0000 0.0149 0.5000
Na ×2 at 0.0000 0.3562 0.5000
Na ×4 at 0.1375 0.1919 0.3749
Na ×4 at 0.3122 0.1872 0.9375
Na ×4 at 0.2527 0.0279 0.2499
Na ×4 at 0.2526 0.3455 0.2499
Na ×4 at 0.3759 0.1870 0.1250
Na ×4 at 0.5585 0.1865 0.6876
Na ×2 at 0.5000 0.0284 0.0000
Na ×2 at 0.5000 0.3460 0.0000
Na ×2 at 0.5000 0.1972 0.5000
Na ×4 at 0.6259 0.0213 0.3750
Na ×4 at 0.6143 0.3506 0.3750
Na ×4 at 0.7525 0.1866 0.2499
Na ×4 at 0.8759 0.0282 0.1250
Na ×4 at 0.8758 0.3458 0.1249
Na ×2 at 0.0000 0.1872 0.0000
Pd ×4 at 0.8115 0.1891 0.4375
Pd ×4 at 0.9405 0.3535 0.3124
Pd ×4 at 0.1878 0.3541 0.0625
Pd ×4 at 0.4359 0.3538 0.8126
Pd ×4 at 0.3111 0.0226 0.4375
Pd ×4 at 0.5641 0.0199 0.1874
Pd ×4 at 0.8122 0.0202 0.9375
Pd ×4 at 0.0591 0.0200 0.6876
O ×4 at 0.6819 0.3561 0.4637
O ×4 at 0.8907 0.3687 0.2136
O ×4 at 0.8629 0.1743 0.5364
O ×4 at 0.1387 0.3691 0.9637
O ×4 at 0.9396 0.3559 0.4113
O ×4 at 0.0702 0.1865 0.2863
O ×4 at 0.3851 0.3684 0.7137
O ×4 at 0.2375 0.3688 0.1613
O ×4 at 0.3174 0.1872 0.0363
O ×4 at 0.2674 0.0048 0.3386
O ×4 at 0.2680 0.3681 0.3386
O ×4 at 0.4856 0.3691 0.9114
O ×4 at 0.5654 0.1868 0.7863
O ×4 at 0.5144 0.0053 0.0886
O ×4 at 0.3625 0.0377 0.5363
O ×4 at 0.4840 0.1745 0.4113
O ×4 at 0.7625 0.0050 0.8387
O ×4 at 0.6145 0.0049 0.2863
O ×4 at 0.6936 0.1869 0.1612
O ×4 at 0.0154 0.0378 0.5887
O ×4 at 0.8613 0.0053 0.0363
O ×4 at 0.9417 0.1872 0.9113
O ×4 at 0.8124 0.1867 0.3386
O ×4 at 0.8907 0.0049 0.2136
Volume 65.3 Å³ per formula unit, formation energy -7.48 eV per formula unit

### In3H11C6O19
Space group P1 (No. 1), 78 atoms in the conventional cell
Cell: a = 7.992 Å, b = 11.083 Å, c = 11.096 Å, α = 114.50 °, β = 103.34 °, γ = 104.17 °
In: neighbours 7 O at 2.09–2.38 Å
H: neighbours 0 to 1 O at 0.96–1.00 Å
C: neighbours 2 O at 1.24 Å, 1 C at 1.53 Å
O: neighbours 0 to 1 C at 1.24 Å, 0 to 2 In at 2.09–2.38 Å, 0 to 2 H at 0.96–1.00 Å
Volume 401.7 Å³ per formula unit, formation energy -48.71 eV per formula unit

### NaSmEuWO6
Space group F-43m (No. 216), 40 atoms in the conventional cell
Cell: a = 8.309 Å
Na ×4 at 0.2500 0.2500 0.7500
Sm ×4 at 0.0000 0.0000 0.0000
Eu ×4 at 0.2500 0.7500 0.7500
W ×4 at 0.5000 0.0000 0.0000
O ×24 at 0.2702 0.0000 0.0000
Volume 143.4 Å³ per formula unit, formation energy -28.13 eV per formula unit

### K3Li2Nb6P3O24
Space group R32 (No. 155), 114 atoms in the conventional cell
Cell: a = 13.173 Å, c = 10.666 Å
K ×9 at 0.6667 0.9471 0.8333
Li ×6 at 0.0000 0.0000 0.1353
Nb ×18 at 0.0209 0.1709 0.3252
P ×9 at 0.0000 0.2168 0.0000
O ×9 at 0.0000 0.4719 0.0000
O ×9 at 0.5123 0.1789 0.8333
O ×18 at 0.8910 0.2276 0.0241
O ×18 at 0.8823 0.0101 0.3038
O ×18 at 0.0202 0.1583 0.1146
Volume 534.3 Å³ per formula unit, formation energy -102.47 eV per formula unit